Crystal structures (computed, from a machine-learned potential, ±0.03 eV per atom)

YMn2O4
Space group C2/c (No. 15), 28 atoms in the conventional cell
Cell: a = 6.897 Å, b = 9.514 Å, c = 5.948 Å, β = 123.02 °
Y ×4; neighbours 8 O at 2.21–2.90 Å
Mn ×4; neighbours 6 O at 2.14–2.29 Å
Mn ×4; neighbours 6 O at 1.91–2.34 Å
O ×8; neighbours 3 Mn at 1.98–2.29 Å, 2 Y at 2.24–2.46 Å
O ×8; neighbours 3 Mn at 1.91–2.34 Å, 2 Y at 2.21–2.90 Å
Volume 81.8 Å³ per formula unit, formation energy -18.91 eV per formula unit

YMn2O4
Space group C2/c (No. 15), 28 atoms in the conventional cell
Cell: a = 8.853 Å, b = 8.669 Å, c = 6.291 Å, β = 132.14 °
Y ×4; neighbours 6 O at 2.21–2.25 Å
Mn ×4; neighbours 4 O at 2.06–2.12 Å
Mn ×4; neighbours 6 O at 1.95–2.38 Å
O ×8; neighbours 3 Mn at 1.96–2.38 Å, 1 Y at 2.23 Å
O ×8; neighbours 2 Mn at 1.95–2.06 Å, 2 Y at 2.21–2.25 Å
Volume 89.5 Å³ per formula unit, formation energy -18.69 eV per formula unit

Zn3Mn6O16
Space group P2_1 (No. 4), 50 atoms in the conventional cell
Cell: a = 8.175 Å, b = 8.115 Å, c = 8.175 Å, β = 90.69 °
Mn ×2; neighbours 6 O at 1.84–1.94 Å
Mn ×2; neighbours 6 O at 1.83–1.96 Å, 1 Mn at 2.82 Å
Mn ×2; neighbours 6 O at 1.82–1.94 Å
Mn ×2; neighbours 6 O at 1.73–1.98 Å, 1 Mn at 2.81 Å
Mn ×2; neighbours 6 O at 1.70–2.04 Å, 1 Mn at 2.82 Å
Mn ×2; neighbours 6 O at 1.84–1.92 Å, 1 Mn at 2.81 Å
Zn ×2; neighbours 4 O at 1.93–1.96 Å
Zn ×2; neighbours 4 O at 1.92–2.02 Å
Zn ×2; neighbours 4 O at 1.93–1.98 Å
O ×2; neighbours 2 Mn at 1.84–1.90 Å, 1 Zn at 1.93 Å
O ×2; neighbours 2 Mn at 1.83–1.92 Å, 1 Zn at 1.93 Å
O ×2; neighbours 2 Mn at 1.82–1.90 Å, 1 Zn at 1.95 Å
O ×2; neighbours 3 Mn at 1.94–1.96 Å, 1 Zn at 2.02 Å
O ×2; neighbours 2 Mn at 1.84–1.89 Å, 1 Zn at 1.95 Å
O ×2; neighbours 2 Mn at 1.86–1.88 Å, 1 Zn at 1.94 Å
O ×2; neighbours 3 Mn at 1.93–1.96 Å, 1 Zn at 1.98 Å
O ×2; neighbours 2 Mn at 1.84–1.87 Å, 1 Zn at 1.94 Å
O ×2; neighbours 3 Mn at 1.91–2.04 Å, 1 Zn at 1.96 Å
O ×2; neighbours 2 Mn at 1.73–1.92 Å
O ×2; neighbours 2 Mn at 1.84–1.91 Å, 1 Zn at 1.92 Å
O ×2; neighbours 2 Mn at 1.77–1.83 Å
O ×2; neighbours 2 Mn at 1.70–1.94 Å
O ×2; neighbours 2 Mn at 1.83–1.89 Å, 1 Zn at 1.92 Å
O ×2; neighbours 3 Mn at 1.90 Å
O ×2; neighbours 2 Mn at 1.85–1.89 Å, 1 Zn at 1.93 Å
Volume 271.2 Å³ per formula unit, formation energy -41.97 eV per formula unit

ZnMn4O6
Space group P2_1/m (No. 11), 22 atoms in the conventional cell
Cell: a = 3.187 Å, b = 15.750 Å, c = 4.955 Å, β = 94.06 °
Mn ×4; neighbours 6 O at 1.90–2.59 Å
Mn ×4; neighbours 5 O at 2.05–2.42 Å
Zn ×2; neighbours 4 O at 1.97–2.00 Å
O ×2; neighbours 6 Mn at 1.92–2.59 Å
O ×4; neighbours 3 Mn at 1.91–2.08 Å, 1 Zn at 2.00 Å
O ×4; neighbours 4 Mn at 1.90–2.27 Å
O ×2; neighbours 2 Zn at 1.97 Å, 2 Mn at 2.05 Å
Volume 124.1 Å³ per formula unit, formation energy -21.97 eV per formula unit

ZnMn2O4
Space group I4_1/a (No. 88), 28 atoms in the conventional cell
Cell: a = 6.040 Å, c = 8.136 Å
Mn ×8; neighbours 6 O at 1.92–2.20 Å
Zn ×4; neighbours 4 O at 1.98 Å
O ×16; neighbours 3 Mn at 1.92–2.20 Å, 1 Zn at 1.98 Å
Volume 74.2 Å³ per formula unit, formation energy -14.09 eV per formula unit

ZnMn3O10
Space group P-1 (No. 2), 28 atoms in the conventional cell
Cell: a = 7.559 Å, b = 7.560 Å, c = 8.093 Å, α = 66.44 °, β = 83.08 °, γ = 60.05 °
Mn ×2; neighbours 6 O at 1.88–1.93 Å
Mn ×2; neighbours 6 O at 1.88–1.92 Å
Mn ×2; neighbours 6 O at 1.88–1.93 Å
Zn ×2; neighbours 3 O at 1.89 Å
O ×2; neighbours 3 Mn at 1.90–1.93 Å
O ×2; neighbours 2 Mn at 1.88 Å, 1 Zn at 1.89 Å
O ×2; neighbours 2 Mn at 1.88 Å, 1 Zn at 1.89 Å
O ×2; neighbours 3 Mn at 1.90 Å
O ×2; neighbours 3 Mn at 1.90–1.92 Å
O ×2; neighbours 3 Mn at 1.90–1.93 Å
O ×2; neighbours 2 Mn at 1.88 Å, 1 Zn at 1.89 Å
O ×2; neighbours 1 O at 1.20 Å
O ×2; neighbours 1 O at 1.20 Å
O ×2; neighbours 1 O at 1.20 Å
Volume 182.8 Å³ per formula unit, formation energy -19.06 eV per formula unit

ZnMn2O4
Space group P1 (No. 1), 28 atoms in the conventional cell
Cell: a = 3.096 Å, b = 8.837 Å, c = 10.519 Å, α = 90.06 °, β = 94.38 °, γ = 90.01 °
Mn ×1; neighbours 6 O at 1.90–2.36 Å
Mn ×1; neighbours 6 O at 1.90–2.37 Å
Mn ×1; neighbours 6 O at 1.91–2.23 Å
Mn ×1; neighbours 6 O at 1.91–2.23 Å
Mn ×1; neighbours 6 O at 1.89–2.41 Å
Mn ×1; neighbours 6 O at 1.89–2.59 Å
Mn ×1; neighbours 6 O at 1.89–2.62 Å
Mn ×1; neighbours 6 O at 1.89–2.43 Å
Zn ×1; neighbours 5 O at 1.98–2.20 Å
Zn ×1; neighbours 4 O at 1.96–2.11 Å
Zn ×1; neighbours 4 O at 1.96–2.11 Å
Zn ×1; neighbours 5 O at 1.97–2.24 Å
O ×1; neighbours 3 Mn at 1.91–2.26 Å, 1 Zn at 1.96 Å
O ×1; neighbours 3 Mn at 1.89–2.43 Å, 1 Zn at 1.97 Å
O ×1; neighbours 3 Mn at 1.89–2.41 Å, 1 Zn at 1.98 Å
O ×1; neighbours 3 Mn at 1.91–2.27 Å, 1 Zn at 1.96 Å
O ×1; neighbours 3 Mn at 1.90–2.30 Å, 1 Zn at 2.11 Å
O ×1; neighbours 3 Mn at 1.89–2.13 Å, 1 Zn at 2.11 Å
O ×1; neighbours 3 Mn at 1.89–2.13 Å, 1 Zn at 2.11 Å
O ×1; neighbours 3 Mn at 1.90–2.29 Å, 1 Zn at 2.11 Å
O ×1; neighbours 3 Mn at 1.91–2.23 Å, 1 Zn at 1.97 Å
O ×1; neighbours 3 Mn at 1.94–2.36 Å, 2 Zn at 2.16–2.24 Å
O ×1; neighbours 3 Mn at 1.94–2.37 Å, 2 Zn at 2.20 Å
O ×1; neighbours 3 Mn at 1.91–2.23 Å, 1 Zn at 1.97 Å
O ×1; neighbours 3 Mn at 1.92–2.35 Å, 1 Zn at 1.96 Å
O ×1; neighbours 3 Mn at 1.91–2.62 Å, 1 Zn at 2.13 Å
O ×1; neighbours 3 Mn at 1.91–2.36 Å, 1 Zn at 1.96 Å
O ×1; neighbours 3 Mn at 1.91–2.59 Å, 1 Zn at 2.11 Å
Volume 71.7 Å³ per formula unit, formation energy -13.33 eV per formula unit

Zn3Mn9O16
Space group P-4m2 (No. 115), 28 atoms in the conventional cell
Cell: a = 5.725 Å, c = 9.224 Å
Mn ×4; neighbours 6 O at 1.92–2.28 Å
Mn ×4; neighbours 6 O at 1.93–2.25 Å
Mn ×1; neighbours 4 O at 2.02 Å
Zn ×1; neighbours 4 O at 1.97 Å
Zn ×2; neighbours 4 O at 1.98 Å
O ×4; neighbours 3 Mn at 1.93–2.28 Å, 1 Zn at 1.98 Å
O ×4; neighbours 3 Mn at 1.93–2.25 Å, 1 Zn at 1.98 Å
O ×4; neighbours 4 Mn at 1.92–2.23 Å
O ×4; neighbours 3 Mn at 1.93–2.25 Å, 1 Zn at 1.97 Å
Volume 302.3 Å³ per formula unit, formation energy -57.27 eV per formula unit